## Relaxed crystal structures (computed, ±0.7 kcal/mol per atom)

### NaYF4
Space group I4_1/amd (No. 141), 24 atoms in the conventional cell, origin choice 2
Cell: a = 5.386 Å, c = 10.662 Å
Na ×4 at 0.0000 0.2500 0.3750; neighbours 8 F at 2.38 Å
Y ×4 at 0.5000 0.7500 0.3750; neighbours 8 F at 2.27 Å
F ×16 at 0.7500 0.9821 0.2500; neighbours 2 Y at 2.27 Å, 2 Na at 2.38 Å
Volume 77.3 Å³ per formula unit, formation energy -555 kcal/mol

---

### NaYF4
Space group P1 (No. 1), 18 atoms in the conventional cell
Cell: a = 5.938 Å, b = 6.882 Å, c = 6.888 Å, α = 61.40 °, β = 64.54 °, γ = 64.50 °
Na ×1 at 0.6649 0.9796 0.6720; neighbours 6 F at 2.22–2.44 Å
Na ×1 at 0.6647 0.5008 0.1830; neighbours 6 F at 2.23–2.35 Å
Na ×1 at 0.3300 0.9237 0.4115; neighbours 9 F at 2.32–2.56 Å
Y ×1 at 0.9978 0.9966 0.0055; neighbours 9 F at 2.28–2.36 Å
Y ×1 at 0.0024 0.4972 0.5006; neighbours 9 F at 2.28–2.35 Å
Y ×1 at 0.3355 0.4184 0.9121; neighbours 9 F at 2.28–2.36 Å
F ×1 at 0.0431 0.7747 0.8205; neighbours 2 Y at 2.28 Å, 2 Na at 2.44–2.55 Å
F ×1 at 0.0524 0.3192 0.2725; neighbours 2 Y at 2.28 Å, 2 Na at 2.29–2.46 Å
F ×1 at 0.3615 0.5045 0.5391; neighbours 2 Y at 2.28 Å, 2 Na at 2.34–2.53 Å
F ×1 at 0.3594 0.0432 0.0047; neighbours 2 Y at 2.30 Å, 2 Na at 2.33–2.46 Å
F ×1 at 0.5959 0.6578 0.7004; neighbours 2 Y at 2.28 Å, 2 Na at 2.33–2.56 Å
F ×1 at 0.5940 0.2044 0.1559; neighbours 2 Y at 2.28 Å, 2 Na at 2.35–2.50 Å
F ×1 at 0.7554 0.2338 0.7348; neighbours 1 Na at 2.30 Å, 3 Y at 2.34–2.36 Å
F ×1 at 0.7587 0.7411 0.2473; neighbours 2 Na at 2.23–2.34 Å, 2 Y at 2.28 Å
F ×1 at 0.2517 0.1255 0.6339; neighbours 2 Y at 2.29 Å, 2 Na at 2.30–2.32 Å
F ×1 at 0.2746 0.6290 0.1274; neighbours 1 Na at 2.23 Å, 3 Y at 2.32–2.36 Å
F ×1 at 0.9788 0.8779 0.3830; neighbours 2 Na at 2.22–2.34 Å, 2 Y at 2.29 Å
F ×1 at 0.9792 0.3835 0.8847; neighbours 1 Na at 2.31 Å, 3 Y at 2.32–2.34 Å
Volume 71.3 Å³ per formula unit, formation energy -557 kcal/mol

## Relaxed crystal structures (±0.03 eV/atom)

Na2YF6
Space group P1 (No. 1), 9 atoms in the conventional cell
Cell: a = 3.509 Å, b = 5.713 Å, c = 6.105 Å, α = 63.86 °, β = 86.77 °, γ = 86.46 °
Na ×1 at 0.5120 0.6727 0.6177
Na ×1 at 0.4626 0.2848 0.3709
Y ×1 at 0.0089 0.0463 0.9762
F ×1 at 0.0161 0.3959 0.6249
F ×1 at 0.0071 0.0041 0.3554
F ×1 at 0.9436 0.5982 0.0796
F ×1 at 0.5486 0.7391 0.2181
F ×1 at 0.5148 0.9791 0.7632
F ×1 at 0.4863 0.2798 0.9939
Volume 109.6 Å³ per formula unit, formation energy -3.233 eV/atom

---

NaYF4
Space group Pc (No. 7), 36 atoms in the conventional cell
Cell: a = 5.937 Å, b = 7.027 Å, c = 11.841 Å, β = 120.03 °
Na ×2 at 0.3353 0.8386 0.8421
Na ×2 at 0.3355 0.3414 0.8256
Na ×2 at 0.6704 0.2470 0.6677
Y ×2 at 0.0005 0.4970 0.4995
Y ×2 at 0.6644 0.7479 0.6653
Y ×2 at 0.9992 0.0003 0.0005
F ×2 at 0.2416 0.7533 0.9946
F ×2 at 0.2445 0.2516 0.9845
F ×2 at 0.0204 0.7497 0.6340
F ×2 at 0.0206 0.2497 0.6304
F ×2 at 0.4055 0.5193 0.6796
F ×2 at 0.4047 0.9741 0.6800
F ×2 at 0.7258 0.7489 0.8782
F ×2 at 0.7485 0.2523 0.8796
F ×2 at 0.6396 0.5186 0.5226
F ×2 at 0.6382 0.9819 0.5223
F ×2 at 0.9568 0.5226 0.7971
F ×2 at 0.9485 0.9764 0.7963
Volume 71.3 Å³ per formula unit, formation energy -4.023 eV/atom

---

NaZnF3
Space group Pnma (No. 62), 20 atoms in the conventional cell
Cell: a = 5.559 Å, b = 7.699 Å, c = 5.351 Å
Na ×4 at 0.9413 0.7500 0.0168
Zn ×4 at 0.0000 0.5000 0.5000
F ×8 at 0.2998 0.4434 0.6961
F ×4 at 0.4601 0.2500 0.1078
Volume 57.3 Å³ per formula unit, formation energy -2.824 eV/atom

---

NaZnZr2F11
Space group C2/m (No. 12), 30 atoms in the conventional cell
Cell: a = 9.057 Å, b = 6.689 Å, c = 7.732 Å, β = 116.14 °
Na ×2 at 0.0000 0.0000 0.0000
Zr ×4 at 0.9941 0.5000 0.7641
Zn ×2 at 0.0000 0.0000 0.5000
F ×8 at 0.9841 0.2050 0.6871
F ×2 at 0.0000 0.5000 0.5000
F ×4 at 0.0000 0.6716 0.0000
F ×4 at 0.2534 0.5000 0.3505
F ×4 at 0.2332 0.5000 0.8914
Volume 210.2 Å³ per formula unit, formation energy -3.612 eV/atom

---

Na5Zr2F13
Space group C2/m (No. 12), 40 atoms in the conventional cell
Cell: a = 11.527 Å, b = 5.467 Å, c = 8.377 Å, β = 97.29 °
Na ×4 at 0.3358 0.0000 0.5720
Na ×4 at 0.2775 0.5000 0.8460
Na ×2 at 0.5000 0.0000 0.0000
Zr ×4 at 0.4269 0.5000 0.2557
F ×8 at 0.1817 0.7620 0.6432
F ×8 at 0.4380 0.7388 0.7501
F ×8 at 0.3664 0.2737 0.0693
F ×2 at 0.5000 0.5000 0.5000
Volume 261.8 Å³ per formula unit, formation energy -3.566 eV/atom

---

Nb2F5
Space group Im-3m (No. 229), 42 atoms in the conventional cell
Cell: a = 8.158 Å
Nb ×12 at 0.0000 0.7589 0.0000
F ×6 at 0.0000 0.5000 0.5000
F ×24 at 0.2484 0.2484 0.5000
Volume 90.5 Å³ per formula unit, formation energy -2.849 eV/atom